Relaxed crystal structures (calculated, from a machine-learned potential, ±0.05 eV per atom)

Li4V3P8O29
Space group P1 (No. 1), 88 atoms in the conventional cell
Cell: a = 9.457 Å, b = 9.553 Å, c = 14.012 Å, α = 88.76 °, β = 89.95 °, γ = 60.63 °
Li: neighbours 4 to 5 O at 1.82–2.41 Å
V: neighbours 6 O at 1.75–2.01 Å
P: neighbours 4 O at 1.46–1.61 Å
O: neighbours 1 to 2 P at 1.46–1.61 Å, 0 to 2 Li at 1.82–2.41 Å, 0 to 1 V at 1.75–2.01 Å
Volume 551.4 Å³ per formula unit, formation energy -106.50 eV per formula unit

Hg3Sb
Space group Fm-3m (No. 225), 16 atoms in the conventional cell
Cell: a = 7.256 Å
Hg ×8 at 0.7500 0.7500 0.2500; neighbours 4 Sb at 3.14 Å, 4 Hg at 3.14 Å
Hg ×4 at 0.0000 0.0000 0.5000; neighbours 8 Hg at 3.14 Å
Sb ×4 at 0.0000 0.0000 0.0000; neighbours 8 Hg at 3.14 Å
Volume 95.5 Å³ per formula unit, formation energy 0.54 eV per formula unit

Average Na voltages between lowest structures, 0 K (±0.15 V)

composition without Na  step                  Na per unit of it  voltage against Na metal (V)
VP2O7                   VP2O7 to NaVP2O7      0 to 1             3.84
VP2O8                   NaVP2O8 to Na2VP2O8   1 to 2             4.21
VP2O9                   Na3VP2O9 to Na4VP2O9  3 to 4             3.82

Crystal structures of MgV2P2O10 (±2 kcal/mol)

A) C2/m, 180.3 Å³ per formula unit, relative energy 5.7 kcal/mol; a = 8.976 Å, b = 8.765 Å, c = 4.598 Å, β = 94.7 °
   Mg: 6 O at 2.04–2.10 Å
   V: 5 O at 1.61–2.03 Å
   P: 4 O at 1.51–1.56 Å
   O: 1 V at 1.61–2.03 Å, 0 to 1 Mg at 2.04–2.10 Å, 0 to 1 P at 1.51–1.56 Å
B) P-1, 180.2 Å³ per formula unit, relative energy 30.0 kcal/mol; a = 4.549 Å, b = 6.299 Å, c = 6.304 Å, α = 88.1 °, β = 87.6 °, γ = 87.7 °
   Mg: 6 O at 2.01–2.26 Å
   V: 5 O at 1.62–2.03 Å
   P: 4 O at 1.51–1.54 Å
   O: 0 to 1 P at 1.51–1.54 Å, 1 V at 1.62–2.03 Å, 0 to 1 Mg at 2.01–2.26 Å
C) P1, 169.4 Å³ per formula unit, relative energy 9.2 kcal/mol; a = 5.142 Å, b = 5.304 Å, c = 7.060 Å, α = 107.3 °, β = 107.7 °, γ = 98.1 °
   Mg: 5 O at 2.00–2.11 Å
   V: 6 O at 1.62–2.18 Å
   P: 4 O at 1.50–1.57 Å
   O: 0 to 1 P at 1.50–1.57 Å, 1 to 2 V at 1.62–2.18 Å, 0 to 1 Mg at 2.00–2.11 Å
D) Cc, 157.9 Å³ per formula unit, relative energy 14.5 kcal/mol; a = 7.069 Å, b = 11.263 Å, c = 8.684 Å, β = 114.0 °
   Mg: 6 O at 2.21–2.32 Å
   V: 6 O at 1.61–2.10 Å
   P: 4 O at 1.51–1.55 Å
   O: 0 to 1 P at 1.51–1.55 Å, 1 to 2 V at 1.61–2.10 Å, 0 to 1 Mg at 2.21–2.32 Å
E) C2, 182.2 Å³ per formula unit, relative energy 14.2 kcal/mol; a = 9.330 Å, b = 6.234 Å, c = 6.284 Å, β = 94.4 °
   Mg: 6 O at 2.05–2.12 Å
   V: 5 O at 1.60–2.03 Å
   P: 4 O at 1.51–1.56 Å
   O: 1 V at 1.60–2.03 Å, 0 to 1 Mg at 2.05–2.12 Å, 0 to 1 P at 1.51–1.56 Å
F) C2/m, 173.2 Å³ per formula unit, relative energy 0.0 kcal/mol; a = 8.767 Å, b = 6.355 Å, c = 6.346 Å, β = 101.5 °
   Mg: 6 O at 2.04–2.05 Å
   V: 6 O at 1.60–2.32 Å
   P: 4 O at 1.49–1.55 Å
   O: 1 to 2 V at 1.60–2.32 Å, 0 to 1 Mg at 2.04–2.05 Å, 0 to 1 P at 1.49–1.55 Å
G) P-4m2, 202.3 Å³ per formula unit, relative energy 46.3 kcal/mol; a = 6.250 Å, c = 5.181 Å
   Mg: 4 O at 1.99 Å
   V: 5 O at 1.59–2.03 Å
   P: 4 O at 1.53 Å
   O: 1 V at 1.59–2.03 Å, 0 to 1 P at 1.53 Å, 0 to 1 Mg at 1.99 Å
H) P-4, 193.7 Å³ per formula unit, relative energy 46.4 kcal/mol; a = 6.065 Å, c = 5.265 Å
   Mg: 4 O at 2.01 Å
   V: 5 O at 1.59–2.00 Å
   P: 4 O at 1.53 Å
   O: 0 to 1 P at 1.53 Å, 1 V at 1.59–2.00 Å, 0 to 1 Mg at 2.01 Å

Relaxed crystal structures (±0.05 eV per atom)

### Li3V3P8O29
Space group P1 (No. 1), 86 atoms in the conventional cell
Cell: a = 9.474 Å, b = 9.593 Å, c = 14.103 Å, α = 84.35 °, β = 85.51 °, γ = 60.59 °
Li: neighbours 4 to 5 O at 1.81–2.48 Å
V: neighbours 6 O at 1.74–2.06 Å
P: neighbours 4 O at 1.45–1.61 Å
O: neighbours 1 to 2 P at 1.45–1.61 Å, 0 to 2 Li at 1.81–2.48 Å, 0 to 1 V at 1.74–2.06 Å
Volume 555.2 Å³ per formula unit, formation energy -101.14 eV per formula unit

---

### Cu5Se4Cl2O12
Space group P2_1/c (No. 14), 46 atoms in the conventional cell
Cell: a = 10.865 Å, b = 8.250 Å, c = 7.502 Å, β = 90.62 °
Cu ×4 at 0.6323 0.3720 0.1580; neighbours 5 O at 1.91–2.32 Å
Cu ×2 at 0.5000 0.5000 0.5000; neighbours 6 O at 1.96–2.36 Å
Cu ×4 at 0.1408 0.4953 0.0783; neighbours 3 O at 1.92–2.24 Å, 2 Cl at 2.29–2.31 Å
Se ×4 at 0.8208 0.0951 0.0025; neighbours 3 O at 1.69–1.71 Å
Se ×4 at 0.3789 0.3126 0.1665; neighbours 3 O at 1.68–1.74 Å
Cl ×4 at 0.9622 0.6198 0.1603; neighbours 2 Cu at 2.29–2.31 Å
O ×4 at 0.7860 0.9884 0.1870; neighbours 1 Se at 1.69 Å, 1 Cu at 1.92 Å
O ×4 at 0.7814 0.2879 0.0617; neighbours 1 Se at 1.71 Å, 2 Cu at 1.91–2.24 Å
O ×4 at 0.6986 0.4682 0.3790; neighbours 1 Se at 1.69 Å, 2 Cu at 1.97–2.36 Å
O ×4 at 0.4766 0.4650 0.2403; neighbours 1 Se at 1.73 Å, 2 Cu at 1.96–1.98 Å
O ×4 at 0.4993 0.2342 0.0415; neighbours 1 Se at 1.74 Å, 2 Cu at 1.96–2.03 Å
O ×4 at 0.2994 0.4045 0.0014; neighbours 1 Se at 1.68 Å, 2 Cu at 1.97–2.32 Å
Volume 336.2 Å³ per formula unit, formation energy -20.42 eV per formula unit

---

### NaHf2P3O12
Space group R-3c (No. 167), 108 atoms in the conventional cell
Cell: a = 8.782 Å, c = 22.489 Å
Na ×6 at 0.3333 0.6667 0.6667; neighbours 6 O at 2.51 Å
Hf ×12 at 0.6667 0.3333 0.4783; neighbours 6 O at 2.03–2.08 Å
P ×18 at 0.3333 0.9588 0.4167; neighbours 4 O at 1.53 Å
O ×36 at 0.1922 0.1696 0.5858; neighbours 1 P at 1.53 Å, 1 Hf at 2.08 Å, 1 Na at 2.51 Å
O ×36 at 0.3461 0.8660 0.3612; neighbours 1 P at 1.53 Å, 1 Hf at 2.03 Å
Volume 250.4 Å³ per formula unit, formation energy -55.46 eV per formula unit

---

### CrGeN2
Space group Pna2_1 (No. 33), 16 atoms in the conventional cell
Cell: a = 5.298 Å, b = 6.924 Å, c = 5.096 Å
Cr ×4 at 0.0571 0.8737 0.9870; neighbours 4 N at 2.08–2.19 Å
Ge ×4 at 0.0776 0.3764 0.9983; neighbours 4 N at 1.83–1.88 Å
N ×4 at 0.0500 0.3998 0.3591; neighbours 2 Ge at 1.83–1.85 Å, 2 Cr at 2.08–2.19 Å
N ×4 at 0.0810 0.8521 0.4056; neighbours 2 Ge at 1.85–1.88 Å, 2 Cr at 2.08–2.14 Å
Volume 46.7 Å³ per formula unit, formation energy -0.36 eV per formula unit